Crystal structures (computed, machine-learned potential, ±0.05 eV/atom)

### Na3NbSi3GeO12
Space group Cc (No. 9), 80 atoms in the conventional cell
Cell: a = 15.189 Å, b = 8.715 Å, c = 8.789 Å, β = 124.52 °
Na ×4 at 0.2546 0.7195 0.9882; neighbours 6 O at 2.27–2.79 Å
Na ×4 at 0.4962 0.1107 0.7480; neighbours 8 O at 2.31–2.72 Å
Na ×4 at 0.1778 0.9394 0.2251; neighbours 7 O at 2.32–2.97 Å
Nb ×4 at 0.3943 0.2548 0.9362; neighbours 6 O at 1.87–2.03 Å
Si ×4 at 0.0065 0.9596 0.7632; neighbours 4 O at 1.61–1.63 Å
Si ×4 at 0.3560 0.8778 0.7651; neighbours 4 O at 1.60–1.64 Å
Si ×4 at 0.1384 0.3969 0.7486; neighbours 4 O at 1.60–1.63 Å
Ge ×4 at 0.1023 0.7462 0.5677; neighbours 6 O at 1.84–1.97 Å
O ×4 at 0.1412 0.5796 0.7311; neighbours 1 Si at 1.60 Å, 1 Ge at 1.89 Å, 2 Na at 2.27–2.31 Å
O ×4 at 0.3483 0.0654 0.7737; neighbours 1 Si at 1.64 Å, 1 Nb at 2.03 Å, 3 Na at 2.37–2.79 Å
O ×4 at 0.4393 0.5681 0.5810; neighbours 1 Si at 1.63 Å, 1 Nb at 1.87 Å
O ×4 at 0.0750 0.0662 0.9438; neighbours 1 Si at 1.61 Å, 1 Ge at 1.88 Å, 1 Na at 2.32 Å
O ×4 at 0.2479 0.8065 0.7267; neighbours 1 Si at 1.60 Å, 1 Ge at 1.90 Å, 2 Na at 2.37–2.45 Å
O ×4 at 0.2430 0.3135 0.7787; neighbours 1 Si at 1.63 Å, 1 Nb at 1.96 Å, 2 Na at 2.35–2.67 Å
O ×4 at 0.3697 0.8583 0.5953; neighbours 1 Si at 1.63 Å, 1 Nb at 1.91 Å, 2 Na at 2.72–2.97 Å
O ×4 at 0.1212 0.3654 0.9106; neighbours 1 Si at 1.61 Å, 1 Ge at 1.84 Å, 1 Na at 2.67 Å
O ×4 at 0.4589 0.8099 0.9534; neighbours 1 Si at 1.61 Å, 1 Ge at 1.87 Å, 1 Na at 2.42 Å
O ×4 at 0.0413 0.3208 0.5561; neighbours 1 Si at 1.63 Å, 1 Nb at 1.96 Å, 2 Na at 2.46–2.86 Å
O ×4 at 0.0908 0.8546 0.7524; neighbours 1 Si at 1.62 Å, 1 Ge at 1.97 Å, 3 Na at 2.32–2.55 Å
O ×4 at 0.4173 0.3505 0.7551; neighbours 1 Si at 1.62 Å, 1 Nb at 1.99 Å, 2 Na at 2.33–2.43 Å
Volume 239.6 Å³ per formula unit, formation energy -2.705 eV/atom

### RbCuC2
Space group P4/mmm (No. 123), 4 atoms in the conventional cell
Cell: a = 4.451 Å, c = 4.971 Å
Rb ×1 at 0.5000 0.5000 0.5000; neighbours 8 C at 3.21 Å, 8 Cu at 4.01 Å, 6 Rb at 4.45–4.97 Å
Cu ×1 at 0.0000 0.0000 0.0000; neighbours 2 C at 1.86 Å, 8 Rb at 4.01 Å
C ×2 at 0.0000 0.0000 0.6253; neighbours 1 C at 1.25 Å, 1 Cu at 1.86 Å, 4 Rb at 3.21 Å
Volume 98.5 Å³ per formula unit, formation energy 0.216 eV/atom
Same arrangement of atoms: RbAuC2, CsAuC2